## Crystal structures (calculated, machine-learned potential, ±3 kJ/mol per atom)

### O2
Space group C2/m (No. 12), 4 atoms in the conventional cell
Cell: a = 4.498 Å, b = 4.519 Å, c = 4.117 Å, β = 123.01 °
O ×4 at 0.5887 0.0000 0.1748; neighbours 1 O at 1.21 Å
Volume 35.1 Å³ per formula unit, formation energy -11 kJ/mol

### Na6In2Ga2Si3S3O24
Space group P1 (No. 1), 120 atoms in the conventional cell
Cell: a = 8.821 Å, b = 8.873 Å, c = 21.858 Å, α = 88.82 °, β = 87.53 °, γ = 60.36 °
Na: neighbours 5 to 9 O at 2.23–3.03 Å
In: neighbours 6 to 7 O at 2.00–2.54 Å
Ga: neighbours 4 to 6 O at 1.79–2.33 Å
Si: neighbours 4 O at 1.60–1.68 Å
S: neighbours 4 O at 1.43–1.50 Å
O: neighbours 0 to 1 Si at 1.60–1.68 Å, 0 to 1 Ga at 1.79–2.33 Å, 0 to 3 Na at 2.23–3.03 Å, 0 to 1 S at 1.43–1.50 Å, 0 to 1 In at 2.00–2.54 Å
Volume 495.2 Å³ per formula unit, formation energy -8558 kJ/mol